MgZn2Co2O6 polymorphs (calculated, ±7 meV/atom)

1) R-3, 104.2 Å³ per formula unit, energy above the lowest 0 meV/atom; a = 5.000 Å, c = 14.429 Å
   Mg: 6 O at 2.03 Å
   Zn: 3 O at 1.91 Å
   Co: 6 O at 1.90–1.95 Å
   O: 2 Co at 1.90–1.95 Å, 1 Zn at 1.91 Å, 1 Mg at 2.03 Å
2) P1, 114.2 Å³ per formula unit, energy above the lowest 139 meV/atom; a = 5.098 Å, b = 5.110 Å, c = 5.626 Å, α = 93.6 °, β = 112.3 °, γ = 118.2 °
   Mg: 6 O at 2.00–2.39 Å
   Zn: 5 to 6 O at 2.00–2.23 Å
   Co: 4 to 5 O at 1.82–2.33 Å
   O: 1 to 2 Co at 1.82–2.33 Å, 1 Mg at 2.00–2.39 Å, 1 to 2 Zn at 2.00–2.23 Å
3) P-1, 116.9 Å³ per formula unit, energy above the lowest 111 meV/atom; a = 5.006 Å, b = 5.229 Å, c = 5.490 Å, α = 69.0 °, β = 70.0 °, γ = 63.1 °
   Mg: 6 O at 2.00–2.14 Å
   Zn: 5 O at 1.99–2.12 Å
   Co: 4 O at 1.81–2.02 Å
   O: 1 to 2 Co at 1.81–2.02 Å, 1 to 2 Zn at 1.99–2.12 Å, 1 Mg at 2.00–2.14 Å

---

ZnCoP2O7 polymorphs (±7 kJ/mol)

A) P2_1/c, 119.2 Å³ per formula unit, energy above the lowest 0.0 kJ/mol
   Zn: 5 O at 1.95–2.09 Å
   Co: 6 O at 2.05–2.15 Å
   P: 4 O at 1.49–1.60 Å
   O: 1 to 2 P at 1.49–1.60 Å, 0 to 1 Zn at 1.95–2.09 Å, 0 to 2 Co at 2.05–2.15 Å

B) P-1, 117.2 Å³ per formula unit, energy above the lowest 17.6 kJ/mol
   Zn: 5 O at 2.03–2.13 Å
   Co: 6 O at 2.02–2.32 Å
   P: 4 O at 1.49–1.62 Å
   O: 1 to 2 P at 1.49–1.62 Å, 0 to 2 Co at 2.02–2.32 Å, 0 to 2 Zn at 2.03–2.13 Å

---

MgZn2Co2Si2O10 polymorphs (±3 kcal/mol)

1) P1, 197.6 Å³ per formula unit, energy above the lowest 0.0 kcal/mol; a = 5.408 Å, b = 5.993 Å, c = 6.651 Å, α = 73.8 °, β = 73.1 °, γ = 88.7 °
   Mg: 6 O at 1.92–2.30 Å
   Zn: 5 O at 1.95–2.20 Å
   Co: 5 O at 1.76–2.31 Å
   Si: 4 O at 1.60–1.66 Å
   O: 0 to 1 Si at 1.60–1.66 Å, 0 to 2 Co at 1.76–2.31 Å, 0 to 2 Zn at 1.95–2.20 Å, 0 to 1 Mg at 1.92–2.30 Å

2) P1, 183.5 Å³ per formula unit, energy above the lowest 1.3 kcal/mol; a = 5.301 Å, b = 5.665 Å, c = 6.933 Å, α = 109.7 °, β = 109.1 °, γ = 90.6 °
   Mg: 5 O at 2.00–2.19 Å
   Zn: 4 to 5 O at 1.89–2.25 Å
   Co: 5 to 6 O at 1.79–2.12 Å
   Si: 4 O at 1.61–1.65 Å
   O: 0 to 1 Si at 1.61–1.65 Å, 0 to 2 Co at 1.79–2.12 Å, 0 to 1 Mg at 2.00–2.19 Å, 0 to 2 Zn at 1.89–2.25 Å

---

Relaxed crystal structures (±0.7 kcal/mol per atom)

MgZnCo4S8
Space group F-43m (No. 216), 56 atoms in the conventional cell
Cell: a = 9.658 Å
Mg ×4 at 0.7500 0.7500 0.7500
Zn ×4 at 0.5000 0.5000 0.0000
Co ×16 at 0.8753 0.1247 0.6247
S ×16 at 0.8921 0.8921 0.6079
S ×16 at 0.6399 0.3601 0.8601
Volume 225.2 Å³ per formula unit, formation energy -233 kcal/mol

---

MgZn2Co4S8
Space group Imm2 (No. 44), 30 atoms in the conventional cell
Cell: a = 6.721 Å, b = 6.889 Å, c = 10.535 Å
Mg ×2 at 0.5000 0.0000 0.3961
Zn ×2 at 0.5000 0.0000 0.6740
Zn ×2 at 0.5000 0.5000 0.3490
Co ×4 at 0.7366 0.5000 0.7237
Co ×4 at 0.0000 0.7484 0.4974
S ×4 at 0.7778 0.0000 0.5251
S ×4 at 0.0000 0.2785 0.7163
S ×4 at 0.7732 0.5000 0.4956
S ×4 at 0.0000 0.7880 0.2798
Volume 243.9 Å³ per formula unit, formation energy -202 kcal/mol

---

MgZn2Co4S8
Space group R-3m (No. 166), 45 atoms in the conventional cell
Cell: a = 6.800 Å, c = 17.902 Å
Mg ×3 at 0.0000 0.0000 0.5000
Zn ×6 at 0.0000 0.0000 0.6463
Co ×9 at 0.5000 0.0000 0.5000
Co ×3 at 0.3333 0.6667 0.6667
S ×18 at 0.1783 0.3567 0.5768
S ×6 at 0.6667 0.3333 0.5608
Volume 238.9 Å³ per formula unit, formation energy -218 kcal/mol

---

MgZn2Co4S8
Space group C2/m (No. 12), 30 atoms in the conventional cell
Cell: a = 11.803 Å, b = 6.895 Å, c = 6.841 Å, β = 124.68 °
Mg ×2 at 0.0000 0.5000 0.5000
Zn ×4 at 0.2500 0.7500 0.0000
Co ×2 at 0.0000 0.0000 0.0000
Co ×4 at 0.2500 0.7500 0.5000
Co ×2 at 0.0000 0.0000 0.5000
S ×8 at 0.0060 0.2235 0.2622
S ×4 at 0.2362 0.0000 0.2625
S ×4 at 0.2670 0.5000 0.2796
Volume 228.9 Å³ per formula unit, formation energy -207 kcal/mol